Relaxed crystal structures (computed, ±1.2 kcal/mol per atom)

Na3LiSbP2O9
Space group P1 (No. 1), 64 atoms in the conventional cell
Cell: a = 7.116 Å, b = 9.422 Å, c = 12.208 Å, α = 89.99 °, β = 87.55 °, γ = 89.95 °
Na: neighbours 5 to 7 O at 2.16–3.03 Å
Li: neighbours 5 to 6 O at 1.92–2.41 Å
Sb: neighbours 5 to 6 O at 1.90–2.39 Å
P: neighbours 4 O at 1.49–1.61 Å
O: neighbours 0 to 1 P at 1.49–1.61 Å, 0 to 2 Sb at 1.90–2.39 Å, 0 to 1 Li at 1.92–2.41 Å, 1 to 4 Na at 2.16–3.03 Å
Volume 204.4 Å³ per formula unit, formation energy -859 kcal/mol

Na3Pt
Space group P6_3/mmc (No. 194), 8 atoms in the conventional cell
Cell: a = 6.366 Å, c = 5.036 Å
Na ×6 at 0.3604 0.1802 0.7500; neighbours 8 Na at 2.92–3.44 Å, 4 Pt at 3.03–3.19 Å
Pt ×2 at 0.6667 0.3333 0.2500; neighbours 12 Na at 3.03–3.19 Å
Volume 88.4 Å³ per formula unit, formation energy 7 kcal/mol
Same arrangement of atoms: Eu3Y, Y3Lu, Rh3Sn, NiZn3

LaCu2Al4Si
Space group Pmm2 (No. 25), 8 atoms in the conventional cell
Cell: a = 4.228 Å, b = 4.235 Å, c = 7.898 Å
La ×1 at 0.5000 0.0000 0.9926; neighbours 10 Al at 3.20–3.47 Å, 6 Cu at 3.25–4.09 Å, 2 Si at 3.25 Å, 4 La at 4.23 Å
Al ×1 at 0.5000 0.5000 0.3336; neighbours 2 Cu at 2.54 Å, 7 Al at 2.63–2.99 Å, 2 La at 3.43 Å
Al ×1 at 0.0000 0.0000 0.3413; neighbours 2 Cu at 2.50 Å, 6 Al at 2.67–2.99 Å, 1 Si at 2.67 Å, 2 La at 3.47 Å
Al ×1 at 0.5000 0.5000 0.6740; neighbours 4 Cu at 2.46–2.48 Å, 1 Al at 2.69 Å, 2 La at 3.29 Å
Al ×1 at 0.0000 0.5000 0.1361; neighbours 1 Cu at 2.40 Å, 4 Al at 2.63–2.67 Å, 4 La at 3.20 Å
Cu ×1 at 0.5000 0.0000 0.5108; neighbours 6 Al at 2.48–2.54 Å, 2 Si at 2.50 Å, 2 La at 3.81–4.09 Å
Cu ×1 at 0.0000 0.5000 0.8322; neighbours 3 Al at 2.40–2.46 Å, 2 Si at 2.44 Å, 4 La at 3.25 Å
Si ×1 at 0.0000 0.0000 0.6793; neighbours 4 Cu at 2.44–2.50 Å, 1 Al at 2.67 Å, 2 La at 3.25 Å
Volume 141.4 Å³ per formula unit, formation energy -64 kcal/mol

MgTiV3O8
Space group Cm (No. 8), 26 atoms in the conventional cell
Cell: a = 12.137 Å, b = 3.837 Å, c = 6.702 Å, β = 105.93 °
Mg ×2 at 0.8357 0.0000 0.9961; neighbours 5 O at 1.94–2.28 Å
Ti ×2 at 0.7881 0.5000 0.6789; neighbours 6 O at 1.89–2.07 Å
V ×2 at 0.5949 0.0000 0.6838; neighbours 6 O at 1.87–2.12 Å, 1 V at 2.87 Å
V ×2 at 0.9002 0.5000 0.3260; neighbours 6 O at 1.87–2.24 Å, 1 V at 2.87 Å
V ×2 at 0.6906 0.0000 0.2696; neighbours 6 O at 1.66–2.67 Å
O ×2 at 0.8584 0.0000 0.2945; neighbours 1 Mg at 1.94 Å, 3 V at 1.98–2.00 Å
O ×2 at 0.7695 0.0000 0.6827; neighbours 2 Ti at 1.93 Å, 1 Mg at 2.03 Å, 2 V at 2.12–2.67 Å
O ×2 at 0.6504 0.0000 0.0120; neighbours 2 V at 1.66–2.12 Å, 1 Mg at 2.28 Å
O ×2 at 0.5593 0.0000 0.3696; neighbours 3 V at 1.87–2.03 Å
O ×2 at 0.9355 0.5000 0.6343; neighbours 2 V at 1.87–1.99 Å, 1 Ti at 1.89 Å
O ×2 at 0.8556 0.5000 0.9794; neighbours 2 Mg at 1.94 Å, 1 Ti at 1.95 Å, 1 V at 2.24 Å
O ×2 at 0.7308 0.5000 0.3576; neighbours 3 V at 2.03–2.12 Å, 1 Ti at 2.07 Å
O ×2 at 0.6329 0.5000 0.6955; neighbours 1 Ti at 1.92 Å, 2 V at 1.97 Å
Volume 150.1 Å³ per formula unit, formation energy -805 kcal/mol

LiCdPO4
Space group Pnma (No. 62), 28 atoms in the conventional cell
Cell: a = 10.671 Å, b = 6.252 Å, c = 4.760 Å
Li ×4 at 0.5000 0.0000 0.0000; neighbours 6 O at 2.09–2.28 Å
Cd ×4 at 0.2825 0.2500 0.5448; neighbours 6 O at 2.21–2.35 Å
P ×4 at 0.5872 0.2500 0.3962; neighbours 4 O at 1.52–1.55 Å
O ×8 at 0.3455 0.5536 0.7352; neighbours 1 P at 1.55 Å, 1 Li at 2.10 Å, 2 Cd at 2.21–2.35 Å
O ×4 at 0.0905 0.2500 0.7847; neighbours 1 P at 1.52 Å, 2 Li at 2.28 Å, 1 Cd at 2.35 Å
O ×4 at 0.9541 0.2500 0.2279; neighbours 1 P at 1.54 Å, 2 Li at 2.09 Å, 1 Cd at 2.24 Å
Volume 79.4 Å³ per formula unit, formation energy -382 kcal/mol

Li3CuS2
Space group I4_1/amd (No. 141), 48 atoms in the conventional cell, origin choice 2
Cell: a = 7.838 Å, c = 11.869 Å
Li ×16 at 0.2808 0.9692 0.8750; neighbours 4 S at 2.44–2.58 Å
Li ×8 at 0.0000 0.0000 0.0000; neighbours 6 S at 2.66–2.78 Å
Cu ×8 at 0.0000 0.2500 0.2374; neighbours 2 S at 2.13 Å
S ×16 at 0.5000 0.5222 0.2663; neighbours 1 Cu at 2.13 Å, 7 Li at 2.44–2.78 Å
Volume 91.1 Å³ per formula unit, formation energy -159 kcal/mol


Crystal structures of Na3Sb5O14 (±7 meV/atom)

1) Pbam, 308.2 Å³ per formula unit, energy above the lowest 28 meV/atom; a = 7.130 Å, b = 23.726 Å, c = 7.287 Å
   Na: 3 to 6 O at 2.19–2.79 Å
   Sb: 6 O at 1.90–2.13 Å
   O: 2 to 3 Sb at 1.90–2.13 Å, 0 to 2 Na at 2.19–2.79 Å
2) Pba2, 320.4 Å³ per formula unit, energy above the lowest 0 meV/atom; a = 7.169 Å, b = 23.666 Å, c = 7.553 Å
   Na: 5 to 6 O at 2.30–3.00 Å
   Sb: 6 O at 1.90–2.16 Å
   O: 2 to 3 Sb at 1.90–2.16 Å, 0 to 2 Na at 2.30–3.00 Å


Crystal structures of NaMg14SbO16 (±5 kcal/mol)

a) P4mm, 312.9 Å³ per formula unit, energy above the lowest 0.0 kcal/mol; a = 8.490 Å, c = 4.341 Å
   Na: 6 O at 2.17–2.24 Å
   Mg: 6 O at 2.01–2.26 Å
   Sb: 6 O at 1.91–2.43 Å
   O: 4 to 6 Mg at 2.01–2.26 Å, 0 to 2 Na at 2.17–2.24 Å, 0 to 2 Sb at 1.91–2.43 Å
b) Pmm2, 313.1 Å³ per formula unit, energy above the lowest 0.6 kcal/mol; a = 8.471 Å, b = 8.511 Å, c = 4.343 Å
   Na: 6 O at 2.14–2.25 Å
   Mg: 6 O at 1.99–2.29 Å
   Sb: 6 O at 1.91–2.43 Å
   O: 4 to 6 Mg at 1.99–2.29 Å, 0 to 2 Na at 2.14–2.25 Å, 0 to 2 Sb at 1.91–2.43 Å


Crystal structures of NaSbO6 (±5 kJ/mol)

1) C2, 114.8 Å³ per formula unit, energy above the lowest 0.0 kJ/mol; a = 11.648 Å, b = 11.650 Å, c = 6.768 Å, β = 90.1 °
   Na: 6 O at 2.28–2.39 Å
   Sb: 4 O at 1.81–2.14 Å
   O: 0 to 1 O at 1.31 Å, 0 to 1 Sb at 1.81–2.14 Å, 1 Na at 2.28–2.39 Å

2) P4_2/nnm, 123.3 Å³ per formula unit, energy above the lowest 42.8 kJ/mol; a = 8.552 Å, c = 6.744 Å
   Na: 6 O at 2.22–2.38 Å
   Sb: 6 O at 1.79–2.37 Å
   O: 0 to 1 O at 1.32 Å, 1 Sb at 1.79–2.37 Å, 1 Na at 2.22–2.38 Å


Relaxed crystal structures (±0.05 eV/atom)

NaMg14Sb
Space group P-6m2 (No. 187), 16 atoms in the conventional cell
Cell: a = 6.405 Å, c = 10.426 Å
Na ×1 at 0.6667 0.3333 0.0000; neighbours 12 Mg at 3.20–3.25 Å
Mg ×3 at 0.6700 0.8350 0.0000; neighbours 10 Mg at 3.17–3.23 Å, 2 Na at 3.20 Å
Mg ×3 at 0.6611 0.8305 0.5000; neighbours 10 Mg at 3.15–3.26 Å, 2 Sb at 3.20 Å
Mg ×6 at 0.8356 0.1644 0.2545; neighbours 10 Mg at 3.16–3.25 Å, 1 Sb at 3.17 Å, 1 Na at 3.25 Å
Mg ×2 at 0.3333 0.6667 0.2477; neighbours 12 Mg at 3.19–3.20 Å
Sb ×1 at 0.6667 0.3333 0.5000; neighbours 12 Mg at 3.17–3.20 Å
Volume 370.4 Å³ per formula unit, formation energy -0.012 eV/atom

---

La4Ti3O12
Space group P1 (No. 1), 19 atoms in the conventional cell
Cell: a = 5.525 Å, b = 5.670 Å, c = 7.857 Å, α = 91.49 °, β = 90.84 °, γ = 91.00 °
La ×1 at 0.0168 0.0434 0.2683; neighbours 10 O at 2.33–3.19 Å
La ×1 at 0.4902 0.5743 0.2747; neighbours 10 O at 2.35–3.37 Å
La ×1 at 0.5131 0.4236 0.7274; neighbours 9 O at 2.35–3.16 Å
La ×1 at 0.9884 0.9559 0.7319; neighbours 10 O at 2.34–3.28 Å
Ti ×1 at 0.0170 0.4950 0.0018; neighbours 6 O at 1.84–2.15 Å
Ti ×1 at 0.9987 0.4999 0.4988; neighbours 6 O at 1.89–2.08 Å
Ti ×1 at 0.5200 0.9837 0.9955; neighbours 6 O at 1.84–2.31 Å
O ×1 at 0.0778 0.5141 0.7583; neighbours 2 Ti at 1.95–2.08 Å, 4 La at 2.48–3.20 Å
O ×1 at 0.2106 0.7800 0.0477; neighbours 2 Ti at 1.94–2.10 Å, 3 La at 2.52–2.96 Å
O ×1 at 0.1780 0.7844 0.4647; neighbours 1 Ti at 1.91 Å, 3 La at 2.33–2.58 Å
O ×1 at 0.2700 0.2980 0.0484; neighbours 2 Ti at 1.84–2.31 Å, 3 La at 2.61–2.97 Å
O ×1 at 0.2803 0.3236 0.4567; neighbours 1 Ti at 1.89 Å, 3 La at 2.35–2.56 Å
O ×1 at 0.4035 0.0214 0.7753; neighbours 1 Ti at 1.86 Å, 3 La at 2.34–3.28 Å
O ×1 at 0.5822 0.9901 0.2266; neighbours 1 Ti at 1.84 Å, 4 La at 2.43–3.37 Å
O ×1 at 0.7178 0.6765 0.5425; neighbours 1 Ti at 1.89 Å, 3 La at 2.35–2.59 Å
O ×1 at 0.7139 0.7159 0.9505; neighbours 2 Ti at 1.90–2.15 Å, 3 La at 2.60–2.97 Å
O ×1 at 0.8220 0.2155 0.5361; neighbours 1 Ti at 1.90 Å, 3 La at 2.35–2.57 Å
O ×1 at 0.7825 0.2177 0.9516; neighbours 2 Ti at 1.99–2.05 Å, 3 La at 2.54–2.99 Å
O ×1 at 0.9170 0.4869 0.2431; neighbours 2 Ti at 1.98–2.05 Å, 4 La at 2.43–3.20 Å
Volume 246.0 Å³ per formula unit, formation energy -3.579 eV/atom

---

Li9Co5Mn2O16
Space group Cm (No. 8), 64 atoms in the conventional cell
Cell: a = 9.919 Å, b = 5.615 Å, c = 9.328 Å, β = 100.90 °
Li ×4 at 0.7497 0.2484 0.0005; neighbours 6 O at 2.07–2.11 Å
Li ×2 at 0.8750 0.0000 0.2413; neighbours 6 O at 1.95–2.14 Å
Li ×2 at 0.8802 0.5000 0.2348; neighbours 6 O at 1.99–2.21 Å
Li ×4 at 0.5001 0.2525 0.4994; neighbours 6 O at 2.06–2.11 Å
Li ×2 at 0.6179 0.0000 0.7657; neighbours 6 O at 1.98–2.21 Å
Li ×2 at 0.6265 0.5000 0.7577; neighbours 6 O at 1.95–2.15 Å
Li ×2 at 0.5003 0.0000 0.0005; neighbours 6 O at 2.00–2.02 Å
Mn ×2 at 0.9998 0.0000 0.9998; neighbours 6 O at 1.90–1.92 Å
Mn ×2 at 0.7504 0.0000 0.5002; neighbours 6 O at 1.88–1.92 Å
Co ×4 at 0.6253 0.2487 0.2479; neighbours 6 O at 1.88–1.95 Å
Co ×2 at 0.7500 0.5000 0.5001; neighbours 6 O at 1.89–1.92 Å
Co ×4 at 0.8747 0.7475 0.7524; neighbours 6 O at 1.88–1.96 Å
O ×4 at 0.5503 0.2629 0.8750; neighbours 1 Co at 1.90 Å, 1 Mn at 1.90 Å, 4 Li at 1.96–2.10 Å
O ×2 at 0.6833 0.0000 0.1382; neighbours 2 Co at 1.88 Å, 4 Li at 1.96–2.09 Å
O ×2 at 0.6755 0.5000 0.1289; neighbours 2 Co at 1.92 Å, 1 Mn at 1.92 Å, 3 Li at 2.08 Å
O ×4 at 0.8014 0.7506 0.3825; neighbours 1 Mn at 1.91 Å, 2 Co at 1.91–1.95 Å, 3 Li at 2.06–2.21 Å
O ×2 at 0.9233 0.5000 0.6315; neighbours 3 Co at 1.91 Å, 3 Li at 2.09–2.11 Å
O ×2 at 0.9232 0.0000 0.6258; neighbours 1 Mn at 1.88 Å, 2 Co at 1.96 Å, 3 Li at 2.06–2.15 Å
O ×4 at 0.9497 0.2372 0.1248; neighbours 1 Mn at 1.90 Å, 1 Co at 1.90 Å, 4 Li at 1.95–2.10 Å
O ×2 at 0.5776 0.5000 0.3716; neighbours 3 Co at 1.89–1.94 Å, 3 Li at 2.07–2.14 Å
O ×2 at 0.5756 0.0000 0.3708; neighbours 1 Mn at 1.92 Å, 2 Co at 1.93 Å, 3 Li at 2.09–2.11 Å
O ×4 at 0.6984 0.2473 0.6176; neighbours 1 Mn at 1.90 Å, 2 Co at 1.92–1.95 Å, 3 Li at 2.06–2.21 Å
O ×2 at 0.8245 0.0000 0.8718; neighbours 1 Mn at 1.91 Å, 2 Co at 1.93 Å, 3 Li at 2.07–2.10 Å
O ×2 at 0.8171 0.5000 0.8616; neighbours 2 Co at 1.88 Å, 4 Li at 1.95–2.11 Å
Volume 255.1 Å³ per formula unit, formation energy -1.903 eV/atom

---

Na7Si51
Space group C2/m (No. 12), 232 atoms in the conventional cell
Cell: a = 17.951 Å, b = 10.367 Å, c = 25.366 Å, β = 90.02 °
Na ×4 at 0.8333 0.5000 0.4600
Na ×4 at 0.1655 0.5000 0.7914
Na ×4 at 0.9992 0.0000 0.1277
Na ×4 at 0.8332 0.0000 0.3332; neighbours 20 Si at 3.18–3.36 Å
Na ×8 at 0.9169 0.7500 0.6669; neighbours 20 Si at 3.18–3.37 Å
Na ×4 at 0.2500 0.7500 0.0000; neighbours 20 Si at 3.19–3.36 Å
Si ×4 at 0.9999 0.0000 0.3756; neighbours 4 Si at 2.35 Å, 3 Na at 3.18 Å
Si ×4 at 0.8335 0.5000 0.7092; neighbours 4 Si at 2.35 Å, 3 Na at 3.18 Å
Si ×4 at 0.1657 0.5000 0.0421; neighbours 4 Si at 2.34 Å, 2 Na at 3.19 Å
Si ×8 at 0.7705 0.6888 0.5878; neighbours 4 Si at 2.35–2.39 Å, 2 Na at 3.36 Å
Si ×8 at 0.1037 0.6887 0.9212; neighbours 4 Si at 2.35–2.39 Å, 1 Na at 3.36 Å
Si ×8 at 0.9369 0.1887 0.2542; neighbours 4 Si at 2.35–2.39 Å, 2 Na at 3.36 Å
Si ×8 at 0.1395 0.8113 0.4571; neighbours 4 Si at 2.35–2.38 Å, 1 Na at 3.36 Å
Si ×8 at 0.9732 0.3115 0.7909; neighbours 4 Si at 2.34–2.38 Å, 1 Na at 3.36 Å
Si ×8 at 0.8060 0.8111 0.1235; neighbours 4 Si at 2.35–2.38 Å, 1 Na at 3.35 Å
Si ×8 at 0.0245 0.6964 0.4571; neighbours 4 Si at 2.35–2.38 Å, 1 Na at 3.36 Å
Si ×8 at 0.3582 0.6964 0.7907; neighbours 4 Si at 2.35–2.38 Å, 1 Na at 3.36 Å
Si ×8 at 0.6907 0.6969 0.1234; neighbours 4 Si at 2.35–2.38 Å, 1 Na at 3.35 Å
Si ×8 at 0.7323 0.8032 0.6650; neighbours 4 Si at 2.36–2.39 Å, 2 Na at 3.36 Å
Si ×8 at 0.0655 0.8033 0.9981; neighbours 4 Si at 2.35–2.39 Å, 1 Na at 3.36 Å
Si ×8 at 0.8988 0.3033 0.3314; neighbours 4 Si at 2.36–2.39 Å, 2 Na at 3.35 Å
Si ×8 at 0.8359 0.8851 0.4571; neighbours 4 Si at 2.35–2.38 Å, 1 Na at 3.36 Å
Si ×8 at 0.1695 0.8851 0.7907; neighbours 4 Si at 2.35–2.38 Å, 1 Na at 3.36 Å
Si ×8 at 0.0025 0.3854 0.1234; neighbours 4 Si at 2.34–2.38 Å
Si ×4 at 0.9593 0.5000 0.5878; neighbours 4 Si at 2.35–2.39 Å, 2 Na at 3.36 Å
Si ×4 at 0.7919 0.0000 0.9213; neighbours 4 Si at 2.35–2.39 Å, 2 Na at 3.36 Å
Si ×4 at 0.1258 0.0000 0.2542; neighbours 4 Si at 2.35–2.39 Å, 2 Na at 3.36 Å
Si ×4 at 0.0357 0.5000 0.6650; neighbours 4 Si at 2.36–2.39 Å, 2 Na at 3.36 Å
Si ×4 at 0.8691 0.0000 0.9983; neighbours 4 Si at 2.35–2.39 Å, 2 Na at 3.36 Å
Si ×4 at 0.7022 0.5000 0.3314; neighbours 4 Si at 2.36–2.39 Å, 2 Na at 3.36 Å
Si ×4 at 0.8334 0.5000 0.6162; neighbours 4 Si at 2.36 Å, 3 Na at 3.26 Å
Si ×4 at 0.1662 0.5000 0.9494; neighbours 4 Si at 2.35–2.37 Å, 2 Na at 3.26 Å
Si ×4 at 0.9999 0.0000 0.2826; neighbours 4 Si at 2.36 Å, 3 Na at 3.25 Å
Si ×4 at 0.1235 0.0000 0.4062; neighbours 4 Si at 2.35 Å, 2 Na at 3.27 Å
Si ×4 at 0.9572 0.5000 0.7398; neighbours 4 Si at 2.35 Å, 2 Na at 3.26 Å
Si ×4 at 0.7893 0.0000 0.0726; neighbours 4 Si at 2.35–2.37 Å, 2 Na at 3.26 Å
Si ×8 at 0.9382 0.8146 0.4062; neighbours 4 Si at 2.35 Å, 2 Na at 3.27 Å
Si ×8 at 0.2718 0.8145 0.7398; neighbours 4 Si at 2.35 Å, 2 Na at 3.26 Å
Si ×8 at 0.6044 0.8151 0.0726; neighbours 4 Si at 2.34–2.36 Å, 1 Na at 3.27 Å
Volume 1180.2 Å³ per formula unit, formation energy 0.038 eV/atom


NaSbM2 in Pm (No. 6): M = S, Se and Te (±3 kJ/mol per atom)

NaSbS2: a 4.144 Å; b 3.880 Å; c 5.831 Å; β 91.6 °; volume per formula unit 93.7 Å³; formation energy from the elements -297 kJ/mol. NaSbSe2: a 4.282 Å; b 4.040 Å; c 6.056 Å; β 92.8 °; volume per formula unit 104.6 Å³; formation energy from the elements -277 kJ/mol. NaSbTe2: a 4.533 Å; b 4.310 Å; c 6.448 Å; β 94.2 °; volume per formula unit 125.6 Å³; formation energy from the elements -189 kJ/mol.